## Crystal structures (calculated, from a machine-learned potential, ±0.07 eV per atom)

### Sm12Os5C15
Space group P-62m (No. 189), 32 atoms in the conventional cell
Cell: a = 10.782 Å, c = 5.160 Å
Sm ×3 at 0.7953 0.0000 0.5000; neighbours 4 C at 2.55–2.58 Å, 4 Os at 3.27 Å, 9 Sm at 3.56–4.00 Å
Sm ×6 at 0.2724 0.4579 0.0000; neighbours 6 C at 2.43–2.93 Å, 3 Os at 3.09–3.27 Å, 9 Sm at 3.46–3.83 Å
Sm ×3 at 0.4278 0.0000 0.5000; neighbours 8 C at 2.60–2.85 Å, 4 Os at 3.21–3.88 Å, 11 Sm at 3.80–4.00 Å
Os ×3 at 0.1589 0.0000 0.0000; neighbours 3 C at 1.88–2.03 Å, 2 Os at 2.97 Å, 8 Sm at 3.09–3.88 Å
Os ×2 at 0.3333 0.6667 0.5000; neighbours 3 C at 1.90 Å, 9 Sm at 3.21–3.27 Å
C ×3 at 0.3333 0.0000 0.0000; neighbours 1 C at 1.33 Å, 1 Os at 1.88 Å, 4 Sm at 2.55–2.77 Å
C ×3 at 0.7925 0.0000 0.0000; neighbours 2 Os at 2.03 Å, 4 Sm at 2.43–2.58 Å
C ×3 at 0.4569 0.0000 0.0000; neighbours 1 C at 1.33 Å, 6 Sm at 2.58–2.93 Å
C ×6 at 0.2829 0.4706 0.5000; neighbours 1 Os at 1.90 Å, 5 Sm at 2.55–2.85 Å
Volume 519.5 Å³ per formula unit, formation energy -11.95 eV per formula unit
Same arrangement of atoms: Nd12Os5C15, Er12Os5C15, Dy12Os5C15, Nd12Re5C15

### Tm12Os5C15
Space group P-62m (No. 189), 32 atoms in the conventional cell
Cell: a = 10.538 Å, c = 4.925 Å
Tm ×3 at 0.7938 0.0000 0.5000; neighbours 4 C at 2.43–2.46 Å, 4 Os at 3.16 Å, 9 Tm at 3.41–3.98 Å
Tm ×6 at 0.2715 0.4561 0.0000; neighbours 6 C at 2.31–2.90 Å, 3 Os at 3.00–3.16 Å, 9 Tm at 3.37–3.70 Å
Tm ×3 at 0.4357 0.0000 0.5000; neighbours 8 C at 2.48–2.80 Å, 4 Os at 3.12–3.81 Å, 11 Tm at 3.66–3.98 Å
Os ×3 at 0.1596 0.0000 0.0000; neighbours 3 C at 1.87–2.03 Å, 2 Os at 2.91 Å, 8 Tm at 3.00–3.81 Å
Os ×2 at 0.3333 0.6667 0.5000; neighbours 3 C at 1.91 Å, 9 Tm at 3.12–3.16 Å
C ×3 at 0.3373 0.0000 0.0000; neighbours 1 C at 1.33 Å, 1 Os at 1.87 Å, 4 Tm at 2.48–2.67 Å
C ×3 at 0.7860 0.0000 0.0000; neighbours 2 Os at 2.03 Å, 4 Tm at 2.31–2.46 Å
C ×3 at 0.4640 0.0000 0.0000; neighbours 1 C at 1.33 Å, 6 Tm at 2.48–2.90 Å
C ×6 at 0.2785 0.4644 0.5000; neighbours 1 Os at 1.91 Å, 5 Tm at 2.43–2.80 Å
Volume 473.6 Å³ per formula unit, formation energy -13.92 eV per formula unit
Same arrangement of atoms: Nd12Re5C15, Tb12Os5C15, Y12Os5C15, Pr12Re5C15

### YRu2CP
Space group Cmcm (No. 63), 20 atoms in the conventional cell
Cell: a = 3.743 Å, b = 10.980 Å, c = 7.003 Å
Y ×4 at 0.5000 0.4559 0.2500; neighbours 4 C at 2.61 Å, 3 P at 3.04–3.09 Å, 10 Ru at 3.13–3.47 Å, 4 Y at 3.63–3.74 Å
P ×4 at 0.0000 0.2325 0.2500; neighbours 6 Ru at 2.40–2.43 Å, 3 Y at 3.04–3.09 Å
Ru ×8 at 0.5000 0.1657 0.0539; neighbours 1 C at 1.86 Å, 3 P at 2.40–2.43 Å, 3 Ru at 2.74 Å, 5 Y at 3.13–3.47 Å
C ×4 at 0.5000 0.0000 0.0000; neighbours 2 Ru at 1.86 Å, 4 Y at 2.61 Å
Volume 71.9 Å³ per formula unit, formation energy -3.55 eV per formula unit

### V2CP
Space group P6_3/mmc (No. 194), 8 atoms in the conventional cell
Cell: a = 3.070 Å, c = 10.836 Å
V ×4 at 0.3333 0.6667 0.4014; neighbours 3 C at 2.07 Å, 3 P at 2.42 Å, 10 V at 2.78–3.28 Å
P ×2 at 0.3333 0.6667 0.7500; neighbours 6 V at 2.42 Å
C ×2 at 0.0000 0.0000 0.0000; neighbours 6 V at 2.07 Å
Volume 44.2 Å³ per formula unit, formation energy -2.90 eV per formula unit
Same arrangement of atoms: Nb2CAs

### V18C2P9
Space group Pmma (No. 51), 58 atoms in the conventional cell
Cell: a = 17.006 Å, b = 3.182 Å, c = 13.038 Å
V ×2 at 0.5000 0.5000 0.5000; neighbours 4 P at 2.44–2.50 Å, 10 V at 2.65–3.18 Å
V ×2 at 0.5000 0.0000 0.0000; neighbours 4 P at 2.36–2.58 Å, 10 V at 2.76–3.18 Å
V ×2 at 0.2500 0.0000 0.0631; neighbours 4 P at 2.32–2.48 Å, 10 V at 2.66–3.18 Å
V ×2 at 0.2500 0.5000 0.8998; neighbours 1 C at 1.95 Å, 4 P at 2.46 Å, 12 V at 2.66–3.32 Å
V ×2 at 0.2500 0.5000 0.5977; neighbours 3 C at 1.99–2.07 Å, 2 P at 2.58 Å, 11 V at 2.66–3.18 Å
V ×2 at 0.2500 0.5000 0.3933; neighbours 2 C at 2.08 Å, 3 P at 2.51–2.62 Å, 11 V at 2.66–3.18 Å
V ×4 at 0.3673 0.0000 0.5034; neighbours 1 C at 2.00 Å, 4 P at 2.41–2.43 Å, 12 V at 2.76–3.22 Å
V ×4 at 0.4990 0.0000 0.6624; neighbours 5 P at 2.32–2.42 Å, 10 V at 2.65–3.18 Å
V ×4 at 0.3382 0.0000 0.2594; neighbours 5 P at 2.29–2.37 Å, 10 V at 2.80–3.22 Å
V ×4 at 0.3301 0.0000 0.7454; neighbours 2 C at 2.10 Å, 3 P at 2.41–2.50 Å, 11 V at 2.72–3.22 Å
V ×4 at 0.4406 0.5000 0.8454; neighbours 5 P at 2.41–2.79 Å, 11 V at 2.76–3.32 Å
V ×4 at 0.3771 0.5000 0.0718; neighbours 5 P at 2.43–2.67 Å, 11 V at 2.69–3.28 Å
P ×4 at 0.3572 0.0000 0.9337; neighbours 9 V at 2.42–2.58 Å
P ×4 at 0.4540 0.0000 0.1706; neighbours 7 V at 2.29–2.43 Å
P ×4 at 0.3983 0.5000 0.6387; neighbours 9 V at 2.36–2.79 Å
P ×4 at 0.3965 0.5000 0.3702; neighbours 8 V at 2.37–2.51 Å
P ×2 at 0.2500 0.5000 0.1926; neighbours 9 V at 2.32–2.67 Å
C ×2 at 0.2500 0.0000 0.4961; neighbours 6 V at 2.00–2.08 Å
C ×2 at 0.2500 0.5000 0.7499; neighbours 6 V at 1.95–2.10 Å
Volume 352.8 Å³ per formula unit, formation energy -24.19 eV per formula unit

### PaC
Space group Fm-3m (No. 225), 8 atoms in the conventional cell
Cell: a = 5.076 Å
Pa ×4 at 0.5000 0.5000 0.5000; neighbours 6 C at 2.54 Å, 12 Pa at 3.59 Å
C ×4 at 0.0000 0.0000 0.0000; neighbours 6 Pa at 2.54 Å
Volume 32.7 Å³ per formula unit, formation energy -1.41 eV per formula unit
Same arrangement of atoms: LaP, TmAs, TmSb, PrSb

### PaC2
Space group I4/mmm (No. 139), 6 atoms in the conventional cell
Cell: a = 3.594 Å, c = 6.106 Å
Pa ×2 at 0.5000 0.5000 0.5000; neighbours 10 C at 2.37–2.63 Å, 12 Pa at 3.59–3.97 Å
C ×4 at 0.0000 0.0000 0.6113; neighbours 1 C at 1.36 Å, 5 Pa at 2.37–2.63 Å
Volume 39.4 Å³ per formula unit, formation energy -1.24 eV per formula unit
Same arrangement of atoms: YC2, SrC2, YbC2, NdC2

### Pd3PbC
Space group Pm-3m (No. 221), 5 atoms in the conventional cell
Cell: a = 4.207 Å
Pd ×3 at 0.5000 0.0000 0.0000; neighbours 2 C at 2.10 Å, 4 Pb at 2.97 Å, 8 Pd at 2.97 Å
Pb ×1 at 0.5000 0.5000 0.5000; neighbours 12 Pd at 2.97 Å
C ×1 at 0.0000 0.0000 0.0000; neighbours 6 Pd at 2.10 Å
Volume 74.4 Å³ per formula unit, formation energy 0.84 eV per formula unit
Same arrangement of atoms: Sr3PbO, Pr3AlN, Mn3GaN, Lu3TlC